## Crystal structures (computed, ±1.2 kcal/mol per atom)

Sr3Nb5O15
Space group P4/mbm (No. 127), 46 atoms in the conventional cell
Cell: a = 12.404 Å, c = 3.927 Å
Sr ×2 at 0.5000 0.5000 0.0000; neighbours 12 O at 2.70–2.76 Å
Sr ×4 at 0.1639 0.6639 0.0000; neighbours 9 O at 2.68–3.18 Å
Nb ×2 at 0.0000 0.5000 0.5000; neighbours 6 O at 1.96 Å
Nb ×8 at 0.7099 0.5817 0.5000; neighbours 6 O at 1.95–2.01 Å
O ×8 at 0.7061 0.5834 0.0000; neighbours 2 Nb at 1.96 Å, 2 Sr at 2.76–3.18 Å
O ×8 at 0.5625 0.6357 0.5000; neighbours 2 Nb at 1.95–2.01 Å, 2 Sr at 2.70 Å
O ×2 at 0.0000 0.5000 0.0000; neighbours 2 Nb at 1.96 Å, 2 Sr at 2.88 Å
O ×4 at 0.7323 0.2323 0.5000; neighbours 2 Nb at 2.00 Å, 2 Sr at 2.68 Å
O ×8 at 0.5088 0.8409 0.5000; neighbours 2 Nb at 1.97 Å, 2 Sr at 2.75 Å
Volume 302.1 Å³ per formula unit, formation energy -1633 kcal/mol

Sr4Bi2O
Space group I4/mmm (No. 139), 14 atoms in the conventional cell
Cell: a = 4.976 Å, c = 17.362 Å
Sr ×4 at 0.5000 0.5000 0.6676; neighbours 1 O at 2.91 Å, 5 Bi at 3.36–3.55 Å
Sr ×4 at 0.0000 0.5000 0.0000; neighbours 2 O at 2.49 Å, 4 Bi at 3.46 Å
Bi ×4 at 0.5000 0.5000 0.8613; neighbours 9 Sr at 3.36–3.55 Å
O ×2 at 0.5000 0.5000 0.5000; neighbours 6 Sr at 2.49–2.91 Å
Volume 215.0 Å³ per formula unit, formation energy -277 kcal/mol
Same arrangement of atoms: K2MgF4, Sm4Bi2O, Yb4As2O, Rb4I2O

MoHCl2O2
Space group Pmn2_1 (No. 31), 12 atoms in the conventional cell
Cell: a = 9.096 Å, b = 3.885 Å, c = 6.474 Å
Mo ×2 at 0.0000 0.6842 0.2204; neighbours 3 O at 1.67–2.18 Å, 2 Cl at 2.28 Å, 1 H at 2.29 Å
H ×2 at 0.0000 0.7580 0.5709; neighbours 1 Mo at 2.29 Å
Cl ×4 at 0.2378 0.7760 0.3199; neighbours 1 Mo at 2.28 Å
O ×2 at 0.0000 0.7269 0.9636; neighbours 1 Mo at 1.67 Å
O ×2 at 0.0000 0.2425 0.2611; neighbours 2 Mo at 1.74–2.18 Å
Volume 114.4 Å³ per formula unit, formation energy -114 kcal/mol

LiNiV2O6
Space group C2 (No. 5), 40 atoms in the conventional cell
Cell: a = 10.537 Å, b = 8.471 Å, c = 5.522 Å, β = 113.19 °
Li ×2 at 0.5000 0.2220 0.5000; neighbours 6 O at 2.13–2.34 Å
Li ×2 at 0.5000 0.7796 0.0000; neighbours 4 O at 1.98–2.03 Å
V ×4 at 0.2756 0.1150 0.9480; neighbours 5 O at 1.66–2.15 Å
V ×4 at 0.2817 0.9020 0.4853; neighbours 4 O at 1.71–1.73 Å
Ni ×2 at 0.5000 0.4340 0.0000; neighbours 6 O at 1.99–2.06 Å
Ni ×2 at 0.5000 0.5866 0.5000; neighbours 6 O at 2.03–2.07 Å
O ×4 at 0.5961 0.6081 0.8972; neighbours 1 V at 1.80 Å, 1 Li at 1.98 Å, 2 Ni at 1.99–2.03 Å
O ×4 at 0.3735 0.2734 0.0584; neighbours 1 V at 1.66 Å, 1 Ni at 2.02 Å, 1 Li at 2.31 Å
O ×4 at 0.1065 0.9092 0.4010; neighbours 1 V at 1.72 Å, 2 Ni at 2.06 Å, 1 Li at 2.13 Å
O ×4 at 0.3598 0.9506 0.8149; neighbours 2 V at 1.73–1.94 Å, 1 Li at 2.03 Å
O ×4 at 0.3404 0.0212 0.3025; neighbours 2 V at 1.71–1.97 Å, 1 Li at 2.34 Å
O ×4 at 0.3203 0.7095 0.4433; neighbours 2 V at 1.72–2.15 Å, 1 Ni at 2.07 Å
Volume 113.3 Å³ per formula unit, formation energy -505 kcal/mol

---

## Crystal structures (±3 kJ/mol per atom)

CaWO4
Space group I4_1/a (No. 88), 24 atoms in the conventional cell, origin choice 2
Cell: a = 5.225 Å, c = 11.305 Å
Ca ×4 at 0.0000 0.7500 0.8750; neighbours 8 O at 2.43–2.46 Å
W ×4 at 0.5000 0.2500 0.8750; neighbours 4 O at 1.79 Å
O ×16 at 0.3464 0.5082 0.2112; neighbours 1 W at 1.79 Å, 2 Ca at 2.43–2.46 Å
Volume 77.2 Å³ per formula unit, formation energy -1639 kJ/mol

BePbO3
Space group Pm (No. 6), 5 atoms in the conventional cell
Cell: a = 4.703 Å, b = 3.090 Å, c = 4.781 Å, β = 114.27 °
Be ×1 at 0.0266 0.5000 0.9363; neighbours 4 O at 1.62–1.74 Å
Pb ×1 at 0.7152 0.0000 0.3170; neighbours 6 O at 2.09–2.89 Å
O ×1 at 0.0009 0.5000 0.5880; neighbours 1 Be at 1.62 Å, 2 Pb at 2.11 Å
O ×1 at 0.3836 0.5000 0.1905; neighbours 1 Be at 1.62 Å, 2 Pb at 2.10 Å
O ×1 at 0.8737 0.0000 0.9681; neighbours 2 Be at 1.74 Å, 2 Pb at 2.09–2.89 Å
Volume 63.3 Å³ per formula unit, formation energy -782 kJ/mol